## Polymorphs of InAs (calculated, from a machine-learned potential, ±0.3 kcal/mol)

a) Pa-3, 50.4 Å³ per formula unit, energy above the lowest 4.9 kcal/mol; a = 7.387 Å
   In (0.342, 0.158, 0.842): 4 As at 2.60–2.66 Å
   As (0.139, 0.361, 0.639): 4 In at 2.60–2.66 Å
b) F-43m, 55.3 Å³ per formula unit, energy above the lowest 0.0 kcal/mol; a = 6.049 Å
   In (0.750, 0.250, 0.250): 4 As at 2.62 Å
   As (0.500, 0.000, 0.000): 4 In at 2.62 Å
c) Cmcm, 46.0 Å³ per formula unit, energy above the lowest 11.2 kcal/mol; a = 5.649 Å, b = 5.717 Å, c = 17.087 Å
   In (0.500, 0.961, 0.090): 5 As at 2.78–2.89 Å, 1 In at 3.12 Å
   In (0.500, 0.452, 0.750): 6 As at 2.82–3.09 Å
   As (0.500, 0.462, 0.072): 1 As at 2.48 Å, 5 In at 2.84–3.09 Å
   As (0.500, 0.051, 0.250): 6 In at 2.78–2.88 Å
d) Fm-3m, 44.8 Å³ per formula unit, energy above the lowest 10.3 kcal/mol; a = 5.638 Å
   In (0.000, 0.000, 0.000): 6 As at 2.82 Å
   As (0.000, 0.000, 0.500): 6 In at 2.82 Å
e) P6_3mc, 55.3 Å³ per formula unit, energy above the lowest 0.3 kcal/mol; a = 4.268 Å, c = 7.011 Å
   In (0.667, 0.333, 0.501): 4 As at 2.62 Å
   As (0.667, 0.333, 0.875): 4 In at 2.62 Å

## Polymorphs of In2AsTe (±3 kJ/mol)

A) R-3m, 101.4 Å³ per formula unit, energy above the lowest 0.0 kJ/mol; a = 4.138 Å, c = 20.513 Å
   In (0.667, 0.333, 0.574): 3 As at 2.83 Å, 3 Te at 3.06 Å
   Te (0.667, 0.333, 0.333): 6 In at 3.06 Å
   As (0.000, 0.000, 0.500): 6 In at 2.83 Å
B) P-4m2, 134.1 Å³ per formula unit, energy above the lowest 53.8 kJ/mol; a = 4.534 Å, c = 6.524 Å
   In (0.500, 0.000, 0.283): 2 As at 2.67 Å, 2 Te at 2.93 Å
   Te (0.000, 0.000, 0.000): 4 In at 2.93 Å
   As (0.500, 0.500, 0.500): 4 In at 2.67 Å

## Crystal structure (±0.03 eV per atom)

K2CaAs2O7
Space group P2_1/c (No. 14), 48 atoms in the conventional cell
Cell: a = 9.149 Å, b = 5.809 Å, c = 14.523 Å, β = 105.67 °
K ×4 at 0.5329 0.7314 0.8339; neighbours 9 O at 2.77–3.16 Å
K ×4 at 0.0367 0.2530 0.6133; neighbours 11 O at 2.73–3.45 Å
Ca ×4 at 0.7334 0.7737 0.6371; neighbours 6 O at 2.31–2.38 Å
As ×4 at 0.6882 0.2045 0.9720; neighbours 4 O at 1.66–1.78 Å
As ×4 at 0.1751 0.7596 0.6991; neighbours 4 O at 1.65–1.79 Å
O ×4 at 0.7281 0.4892 0.7503; neighbours 1 As at 1.66 Å, 1 Ca at 2.34 Å, 3 K at 2.80–2.93 Å
O ×4 at 0.4712 0.7429 0.1119; neighbours 1 As at 1.66 Å, 1 Ca at 2.33 Å, 3 K at 2.87–3.16 Å
O ×4 at 0.7240 0.9260 0.9960; neighbours 1 As at 1.67 Å, 1 Ca at 2.34 Å, 3 K at 2.77–3.45 Å
O ×4 at 0.9938 0.7597 0.6975; neighbours 1 As at 1.65 Å, 1 Ca at 2.31 Å, 3 K at 2.84–3.25 Å
O ×4 at 0.2806 0.6389 0.9292; neighbours 1 As at 1.66 Å, 1 Ca at 2.32 Å, 2 K at 2.88–3.04 Å
O ×4 at 0.8390 0.2968 0.9251; neighbours 2 As at 1.78 Å, 3 K at 2.86–3.45 Å
O ×4 at 0.2639 0.5098 0.7285; neighbours 1 As at 1.66 Å, 1 Ca at 2.38 Å, 3 K at 2.73–2.83 Å
Volume 185.8 Å³ per formula unit, formation energy -26.27 eV per formula unit

## Polymorphs of K3AsF6 (±7 meV/atom)

A) Fm-3m, 180.0 Å³ per formula unit, relative energy 0 meV/atom
   K: 12 F at 3.18 Å
   K: 6 F at 2.45 Å
   As: 6 F at 2.03 Å
   F: 1 As at 2.03 Å, 5 K at 2.45–3.18 Å
B) R-3m, 268.5 Å³ per formula unit, relative energy 55 meV/atom
   K: 6 F at 2.65–2.81 Å
   As: 6 F at 2.04 Å
   F: 1 As at 2.04 Å, 3 K at 2.65–2.81 Å
C) R3m, 285.2 Å³ per formula unit, relative energy 12 meV/atom
   K: 6 F at 2.54–3.14 Å
   As: 3 F at 1.81 Å
   F: 1 As at 1.81 Å, 3 K at 2.76–3.14 Å
   F: 3 K at 2.54–2.62 Å

## Polymorphs of K5As4

A) C2/m, 281.6 Å³ per formula unit, relative energy 0 meV/atom; a = 11.526 Å, b = 5.140 Å, c = 10.322 Å, β = 112.9 °
   K (0.108, 0.500, 0.899): 7 As at 3.38–3.48 Å, 8 K at 3.81–4.27 Å
   K (0.253, 0.000, 0.668): 6 As at 3.43–3.52 Å, 9 K at 3.77–4.29 Å
   K (0.000, 0.500, 0.500): 4 As at 3.37 Å, 8 K at 3.77–3.86 Å
   As (0.403, 0.500, 0.893): 2 As at 2.43–2.46 Å, 7 K at 3.38–3.48 Å
   As (0.957, 0.000, 0.688): 1 As at 2.43 Å, 8 K at 3.37–3.52 Å
B) P-1, 287.7 Å³ per formula unit, relative energy 53 meV/atom; a = 6.097 Å, b = 6.343 Å, c = 7.505 Å, α = 93.9 °, β = 91.0 °, γ = 96.4 °
   K (0.249, 0.802, 0.974): 6 As at 3.28–3.70 Å, 9 K at 3.56–4.91 Å
   K (0.211, 0.469, 0.337): 6 As at 3.28–3.96 Å, 8 K at 3.56–4.91 Å
   K (0.500, 0.000, 0.500): 6 As at 3.20–3.37 Å, 8 K at 3.74–4.27 Å
   As (0.992, 0.032, 0.663): 2 As at 2.43–2.46 Å, 7 K at 3.20–3.96 Å
   As (0.733, 0.685, 0.218): 1 As at 2.43 Å, 8 K at 3.26–3.70 Å

## Crystal structures (±5 kJ/mol per atom)

KAs
Space group C2/m (No. 12), 8 atoms in the conventional cell
Cell: a = 11.500 Å, b = 5.348 Å, c = 3.836 Å, β = 90.21 °
K ×4 at 0.3649 0.5000 0.7487; neighbours 7 As at 3.37–3.57 Å, 8 K at 3.65–4.23 Å
As ×4 at 0.4292 0.0000 0.2493; neighbours 2 As at 2.52 Å, 7 K at 3.37–3.57 Å
Volume 59.0 Å³ per formula unit, formation energy -92 kJ/mol

KAs
Space group P2_12_12_1 (No. 19), 16 atoms in the conventional cell
Cell: a = 6.369 Å, b = 6.622 Å, c = 11.512 Å
K ×4 at 0.8312 0.3477 0.7144; neighbours 7 As at 3.27–3.95 Å, 8 K at 3.60–4.56 Å
K ×4 at 0.0976 0.6079 0.4165; neighbours 7 As at 3.29–3.86 Å, 8 K at 3.60–4.56 Å
As ×4 at 0.5930 0.4383 0.4673; neighbours 2 As at 2.48–2.50 Å, 7 K at 3.27–3.86 Å
As ×4 at 0.3293 0.3237 0.6145; neighbours 2 As at 2.48–2.50 Å, 7 K at 3.30–3.95 Å
Volume 60.7 Å³ per formula unit, formation energy -100 kJ/mol

KAs
Space group Cmcm (No. 63), 8 atoms in the conventional cell
Cell: a = 5.347 Å, b = 11.500 Å, c = 3.836 Å
K ×4 at 0.5000 0.6357 0.7500; neighbours 7 As at 3.37–3.58 Å, 8 K at 3.66–4.21 Å
As ×4 at 0.0000 0.5712 0.2500; neighbours 2 As at 2.52 Å, 7 K at 3.37–3.58 Å
Volume 59.0 Å³ per formula unit, formation energy -92 kJ/mol

KLi2As
Space group Pmmn (No. 59), 8 atoms in the conventional cell, origin choice 2
Cell: a = 4.424 Å, b = 6.612 Å, c = 6.214 Å
K ×2 at 0.7500 0.7500 0.1000; neighbours 8 Li at 3.35–3.53 Å, 4 As at 3.49–3.61 Å, 6 K at 4.17–4.42 Å
Li ×4 at 0.2500 0.4463 0.4026; neighbours 3 As at 2.59 Å, 3 Li at 2.60–2.62 Å, 4 K at 3.35–3.53 Å
As ×2 at 0.2500 0.7500 0.6656; neighbours 6 Li at 2.59 Å, 4 K at 3.49–3.61 Å
Volume 90.9 Å³ per formula unit, formation energy -268 kJ/mol

## Crystal structures (±1.2 kcal/mol per atom)

KVAsO5
Space group Pna2_1 (No. 33), 64 atoms in the conventional cell
Cell: a = 13.011 Å, b = 6.508 Å, c = 10.688 Å
K ×4 at 0.6226 0.7259 0.5337; neighbours 9 O at 2.64–3.47 Å
K ×4 at 0.3955 0.7084 0.7786; neighbours 9 O at 2.65–3.19 Å
V ×4 at 0.7516 0.2237 0.5979; neighbours 6 O at 1.66–2.21 Å
V ×4 at 0.3771 0.9994 0.3485; neighbours 6 O at 1.65–2.08 Å
As ×4 at 0.3183 0.5009 0.3319; neighbours 4 O at 1.68–1.70 Å
As ×4 at 0.5027 0.1774 0.5860; neighbours 4 O at 1.66–1.69 Å
O ×4 at 0.7362 0.0488 0.4499; neighbours 1 As at 1.69 Å, 1 V at 1.96 Å, 2 K at 2.72–2.96 Å
O ×4 at 0.3954 0.6998 0.3648; neighbours 1 As at 1.68 Å, 1 V at 1.97 Å, 1 K at 3.47 Å
O ×4 at 0.4014 0.3355 0.5992; neighbours 1 As at 1.68 Å, 1 V at 1.99 Å, 1 K at 3.09 Å
O ×4 at 0.2862 0.0447 0.4531; neighbours 2 V at 1.65–2.21 Å, 2 K at 2.89–3.19 Å
O ×4 at 0.5161 0.0132 0.7043; neighbours 1 As at 1.66 Å, 1 V at 2.08 Å, 2 K at 2.65–2.96 Å
O ×4 at 0.6081 0.3252 0.5674; neighbours 1 As at 1.69 Å, 1 V at 2.01 Å, 2 K at 2.64–3.10 Å
O ×4 at 0.4956 0.0306 0.4560; neighbours 1 As at 1.69 Å, 1 V at 1.93 Å, 2 K at 2.71–2.91 Å
O ×4 at 0.3927 0.2984 0.2972; neighbours 1 As at 1.68 Å, 1 V at 2.03 Å, 2 K at 2.76–2.83 Å
O ×4 at 0.2366 0.5387 0.2103; neighbours 1 As at 1.70 Å, 1 V at 1.96 Å, 2 K at 2.85–3.14 Å
O ×4 at 0.7232 0.0494 0.7052; neighbours 2 V at 1.66–2.04 Å, 2 K at 2.91–3.08 Å
Volume 113.1 Å³ per formula unit, formation energy -392 kcal/mol

Na2LiMnP5O15
Space group P2_1/m (No. 11), 48 atoms in the conventional cell
Cell: a = 5.039 Å, b = 13.729 Å, c = 9.000 Å, β = 105.98 °
Na ×4 at 0.9078 0.9036 0.3539; neighbours 7 O at 2.39–3.00 Å
Li ×2 at 0.9403 0.2500 0.3154; neighbours 5 O at 1.93–2.44 Å
Mn ×2 at 0.5000 0.0000 0.0000; neighbours 6 O at 2.13 Å
P ×4 at 0.9926 0.3549 0.0108; neighbours 4 O at 1.48–1.62 Å
P ×4 at 0.6324 0.9220 0.6832; neighbours 4 O at 1.47–1.62 Å
P ×2 at 0.5345 0.2500 0.5066; neighbours 4 O at 1.47–1.62 Å
O ×2 at 0.9317 0.7500 0.0368; neighbours 2 P at 1.58 Å
O ×4 at 0.7870 0.9598 0.5785; neighbours 1 P at 1.47 Å, 2 Na at 2.39 Å
O ×2 at 0.7615 0.2500 0.6494; neighbours 1 P at 1.47 Å, 2 Na at 2.69 Å
O ×4 at 0.8396 0.8529 0.8079; neighbours 2 P at 1.61 Å, 1 Li at 2.27 Å
O ×4 at 0.8867 0.5754 0.0787; neighbours 1 P at 1.48 Å, 1 Mn at 2.15 Å, 1 Na at 2.47 Å
O ×4 at 0.6984 0.3616 0.0078; neighbours 1 P at 1.48 Å, 1 Mn at 2.14 Å
O ×4 at 0.4822 0.9885 0.7611; neighbours 1 P at 1.48 Å, 1 Mn at 2.13 Å, 1 Na at 2.45 Å
O ×4 at 0.4109 0.8394 0.5995; neighbours 2 P at 1.62 Å, 1 Li at 2.44 Å, 1 Na at 3.00 Å
O ×2 at 0.7632 0.7500 0.4962; neighbours 1 P at 1.49 Å, 1 Li at 1.93 Å, 2 Na at 2.67 Å
Volume 299.3 Å³ per formula unit, formation energy -1370 kcal/mol

Li7Mg8Zn9
Space group P6_3/mmc (No. 194), 96 atoms in the conventional cell
Cell: a = 10.467 Å, c = 17.168 Å
Li ×12 at 0.0790 0.4149 0.2500; neighbours 4 Zn at 2.58–2.64 Å, 2 Li at 2.61–2.69 Å, 6 Mg at 3.04–3.13 Å
Li ×4 at 0.3333 0.6667 0.6217; neighbours 6 Zn at 2.63–2.67 Å, 6 Mg at 3.05 Å
Li ×12 at 0.2521 0.0000 0.0000; neighbours 4 Zn at 2.61–2.62 Å, 2 Li at 2.64 Å, 6 Mg at 3.05–3.16 Å
Mg ×12 at 0.1677 0.3354 0.6571; neighbours 5 Li at 3.04–3.10 Å, 7 Zn at 3.05–3.14 Å, 4 Mg at 3.19 Å
Mg ×12 at 0.5003 0.0006 0.0936; neighbours 7 Zn at 3.04–3.10 Å, 5 Li at 3.05–3.07 Å, 4 Mg at 3.19–3.21 Å
Mg ×4 at 0.3333 0.6667 0.1526; neighbours 6 Zn at 2.97–3.07 Å, 6 Li at 3.13 Å, 4 Mg at 3.19–3.34 Å
Mg ×4 at 0.0000 0.0000 0.1017; neighbours 6 Zn at 2.96–3.03 Å, 6 Li at 3.16 Å, 4 Mg at 3.19–3.49 Å
Zn ×12 at 0.1658 0.3316 0.1252; neighbours 2 Zn at 2.58–2.61 Å, 4 Li at 2.62–2.64 Å, 6 Mg at 3.03–3.08 Å
Zn ×6 at 0.5835 0.1670 0.2500; neighbours 4 Li at 2.58–2.67 Å, 2 Zn at 2.61 Å, 6 Mg at 3.05–3.08 Å
Zn ×12 at 0.2500 0.5000 0.0038; neighbours 3 Zn at 2.58–2.62 Å, 3 Li at 2.61–2.63 Å, 6 Mg at 2.97–3.14 Å
Zn ×6 at 0.0832 0.1664 0.2500; neighbours 4 Zn at 2.61 Å, 2 Li at 2.62 Å, 6 Mg at 2.96–3.08 Å
Volume 407.2 Å³ per formula unit, formation energy -77 kcal/mol

## Polymorphs of KAsOF5 (±5 kJ/mol)

a) Pbcn, 123.0 Å³ per formula unit, relative energy 32.5 kJ/mol; a = 29.082 Å, b = 11.421 Å, c = 8.885 Å
   K: 6 to 12 F at 2.63–3.39 Å, 0 to 4 O at 2.83–3.04 Å
   As: 5 F at 1.72–1.75 Å, 1 O at 1.78 Å
   O: 1 As at 1.78 Å, 1 to 2 K at 2.83–3.04 Å
   F: 1 As at 1.72–1.75 Å, 1 to 2 K at 2.63–3.39 Å

b) Pnma, 116.9 Å³ per formula unit, relative energy 0.0 kJ/mol; a = 10.935 Å, b = 9.303 Å, c = 9.194 Å
   K: 10 F at 2.62–3.38 Å, 2 O at 3.00–3.03 Å
   As: 5 F at 1.72–1.74 Å, 1 O at 1.76 Å
   O: 0 to 2 As at 1.76 Å, 2 K at 3.00–3.03 Å
   F: 1 As at 1.72–1.74 Å, 1 to 3 K at 2.62–3.38 Å